## Ternary bromides from CsBr and bromides of the 3d metals (computed, ±0.05 eV)

- Mn: reaction MnBr2 + 2 CsBr → Cs2MnBr4, energy per formula unit of product -0.20 eV, change in volume 14.5 %
- Co: reaction CoBr2 + 2 CsBr → Cs2CoBr4, energy per formula unit of product -0.40 eV, change in volume 13.3 %
- Cu: reaction CuBr2 + 2 CsBr → Cs2CuBr4, energy per formula unit of product -0.13 eV, change in volume 11.0 %
- Zn: reaction ZnBr2 + 2 CsBr → Cs2ZnBr4, energy per formula unit of product -0.53 eV, change in volume 7.3 %


## Relaxed crystal structures (±0.03 eV/atom)

Na3LuBr6
Space group P2_1/c (No. 14), 20 atoms in the conventional cell
Cell: a = 7.048 Å, b = 7.599 Å, c = 12.603 Å, β = 123.17 °
Na ×2 at 0.0000 0.5000 0.5000
Na ×4 at 0.2074 0.0921 0.7433
Lu ×2 at 0.5000 0.5000 0.0000
Br ×4 at 0.2582 0.8067 0.9235
Br ×4 at 0.4065 0.4432 0.7608
Br ×4 at 0.1152 0.3219 0.9317
Volume 282.5 Å³ per formula unit, formation energy -1.938 eV/atom

Lu2Br2O
Space group P-4m2 (No. 115), 5 atoms in the conventional cell
Cell: a = 3.641 Å, c = 8.347 Å
Lu ×2 at 0.5000 0.0000 0.1374
Br ×2 at 0.5000 0.0000 0.6730
O ×1 at 0.0000 0.0000 0.0000
Volume 110.7 Å³ per formula unit, formation energy -2.447 eV/atom

LuSBr
Space group Pmmn (No. 59), 6 atoms in the conventional cell, origin choice 2
Cell: a = 3.933 Å, b = 5.258 Å, c = 8.017 Å
Lu ×2 at 0.7500 0.7500 0.6369
S ×2 at 0.2500 0.7500 0.4101
Br ×2 at 0.7500 0.2500 0.1248
Volume 82.9 Å³ per formula unit, formation energy -2.257 eV/atom

MgMn2Br6O12
Space group P1 (No. 1), 21 atoms in the conventional cell
Cell: a = 6.393 Å, b = 6.720 Å, c = 10.118 Å, α = 86.01 °, β = 84.20 °, γ = 65.19 °
Mg ×1 at 0.0096 0.5203 0.9979
Mn ×1 at 0.1902 0.0843 0.6268
Mn ×1 at 0.8044 0.9234 0.3565
Br ×1 at 0.7828 0.7765 0.7792
Br ×1 at 0.4279 0.6156 0.1000
Br ×1 at 0.1665 0.2208 0.2109
Br ×1 at 0.7274 0.1480 0.9857
Br ×1 at 0.3441 0.7192 0.5967
Br ×1 at 0.6563 0.2875 0.3997
O ×1 at 0.2014 0.1997 0.4855
O ×1 at 0.3450 0.1203 0.7277
O ×1 at 0.8434 0.7963 0.4967
O ×1 at 0.6240 0.8939 0.2709
O ×1 at 0.9327 0.1488 0.6861
O ×1 at 0.0424 0.8990 0.2712
O ×1 at 0.0011 0.5215 0.7948
O ×1 at 0.2437 0.6542 0.9822
O ×1 at 0.0099 0.4958 0.2119
O ×1 at 0.7049 0.4484 0.0240
O ×1 at 0.2008 0.1857 0.0454
O ×1 at 0.7414 0.8406 0.9502
Volume 392.4 Å³ per formula unit, formation energy -0.484 eV/atom

MgMn2Br6O12
Space group P-1 (No. 2), 21 atoms in the conventional cell
Cell: a = 6.064 Å, b = 6.369 Å, c = 10.829 Å, α = 91.17 °, β = 105.58 °, γ = 105.21 °
Mg ×1 at 0.5000 0.0000 0.0000
Mn ×2 at 0.8570 0.2217 0.6286
Br ×2 at 0.2298 0.8561 0.7490
Br ×2 at 0.3147 0.4304 0.0803
Br ×2 at 0.2184 0.3186 0.5883
O ×2 at 0.6633 0.1807 0.4920
O ×2 at 0.8457 0.4052 0.7271
O ×2 at 0.8714 0.9987 0.6931
O ×2 at 0.5150 0.0146 0.8095
O ×2 at 0.3670 0.2836 0.9610
O ×2 at 0.8320 0.1988 0.1092
Volume 386.9 Å³ per formula unit, formation energy -0.461 eV/atom

MgV2N6S4Br4
Space group P-1 (No. 2), 17 atoms in the conventional cell
Cell: a = 6.133 Å, b = 6.256 Å, c = 8.794 Å, α = 76.66 °, β = 83.21 °, γ = 81.49 °
Mg ×1 at 0.5000 0.0000 0.0000
V ×2 at 0.0045 0.7437 0.1110
S ×2 at 0.7525 0.1498 0.2481
S ×2 at 0.2107 0.2822 0.5459
Br ×2 at 0.3215 0.8046 0.2555
Br ×2 at 0.2497 0.3749 0.0596
N ×2 at 0.8811 0.6415 0.2942
N ×2 at 0.1724 0.9496 0.9025
N ×2 at 0.7349 0.9864 0.4101
Volume 323.4 Å³ per formula unit, formation energy -0.241 eV/atom

MgNb2S4Br4
Space group C2 (No. 5), 22 atoms in the conventional cell
Cell: a = 6.093 Å, b = 12.027 Å, c = 6.617 Å, β = 103.43 °
Mg ×2 at 0.0000 0.4526 0.0000
Nb ×2 at 0.5000 0.3783 0.5000
Nb ×2 at 0.0000 0.1105 0.5000
S ×4 at 0.3915 0.4948 0.1934
S ×4 at 0.1656 0.4935 0.6072
Br ×4 at 0.8664 0.2748 0.7410
Br ×4 at 0.3671 0.2135 0.7316
Volume 235.8 Å³ per formula unit, formation energy -0.962 eV/atom

MgNb2S4Br4
Space group P1 (No. 1), 11 atoms in the conventional cell
Cell: a = 6.640 Å, b = 6.748 Å, c = 7.259 Å, α = 111.43 °, β = 105.93 °, γ = 96.67 °
Mg ×1 at 0.4511 0.3680 0.9372
Nb ×1 at 0.0704 0.8006 0.9589
Nb ×1 at 0.9866 0.1971 0.0525
S ×1 at 0.1508 0.0395 0.7804
S ×1 at 0.7656 0.8923 0.0820
S ×1 at 0.2639 0.1123 0.2751
S ×1 at 0.7207 0.8609 0.7825
Br ×1 at 0.7781 0.3724 0.7794
Br ×1 at 0.2597 0.6002 0.2112
Br ×1 at 0.2556 0.5515 0.7124
Br ×1 at 0.7558 0.4253 0.2686
Volume 282.5 Å³ per formula unit, formation energy -1.057 eV/atom


## Mixtures of solids and their lowest-energy products at 0 K

AgBr + BaBr2: no products of lower energy found
PmBr3 + TlBr3: no products of lower energy found